## Sn4H26Br12O15 polymorphs (calculated, from a machine-learned potential, ±9 kcal/mol)

A) P-1, 840.5 Å³ per formula unit, energy above the lowest 0.0 kcal/mol; a = 9.877 Å, b = 13.861 Å, c = 14.470 Å, α = 104.1 °, β = 109.5 °, γ = 105.0 °
   Sn: 3 O at 2.06–2.17 Å, 3 Br at 2.50–2.59 Å
   H: 1 O at 0.96–1.00 Å
   Br: 1 Sn at 2.50–2.59 Å
   O: 1 to 2 H at 0.96–1.00 Å, 0 to 2 Sn at 2.06–2.17 Å
B) Pc, 838.5 Å³ per formula unit, energy above the lowest 0.1 kcal/mol; a = 14.048 Å, b = 9.508 Å, c = 14.291 Å, β = 118.5 °
   Sn: 3 O at 2.07–2.17 Å, 3 Br at 2.50–2.56 Å
   H: 1 O at 0.96–1.00 Å
   Br: 1 Sn at 2.50–2.56 Å
   O: 1 to 2 H at 0.96–1.00 Å, 0 to 2 Sn at 2.07–2.17 Å

## Sn4P2O9 polymorphs (±7 meV/atom)

1) P2_1/c, 229.9 Å³ per formula unit, energy above the lowest 11 meV/atom; a = 9.378 Å, b = 7.081 Å, c = 14.600 Å, β = 108.4 °
   Sn: 4 to 5 O at 2.11–2.88 Å
   P: 4 O at 1.51–1.57 Å
   O: 0 to 1 P at 1.51–1.57 Å, 1 to 4 Sn at 2.11–2.88 Å
2) P2_12_12_1, 253.9 Å³ per formula unit, energy above the lowest 45 meV/atom; a = 7.338 Å, b = 9.346 Å, c = 14.807 Å
   Sn: 3 to 4 O at 2.03–2.35 Å
   P: 4 O at 1.52–1.60 Å
   O: 0 to 1 P at 1.52–1.60 Å, 1 to 3 Sn at 2.03–2.35 Å
3) P-1, 251.6 Å³ per formula unit, energy above the lowest 42 meV/atom; a = 7.322 Å, b = 7.783 Å, c = 10.452 Å, α = 69.4 °, β = 76.9 °, γ = 65.0 °
   Sn: 3 O at 2.05–2.26 Å
   P: 4 O at 1.51–1.57 Å
   O: 0 to 1 P at 1.51–1.57 Å, 1 to 3 Sn at 2.05–2.26 Å
4) P2_1/c, 234.3 Å³ per formula unit, energy above the lowest 0 meV/atom; a = 7.332 Å, b = 9.469 Å, c = 14.445 Å, β = 110.9 °
   Sn: 3 to 4 O at 2.07–2.51 Å
   P: 4 O at 1.52–1.57 Å
   O: 0 to 1 P at 1.52–1.57 Å, 1 to 3 Sn at 2.07–2.51 Å

## Sn4P3O12 polymorphs (±12 kJ/mol)

A) Iba2, 300.5 Å³ per formula unit, energy above the lowest 21.5 kJ/mol
   Sn: 3 O at 2.02–2.11 Å
   P: 4 O at 1.53–1.55 Å
   O: 1 P at 1.53–1.55 Å, 1 Sn at 2.02–2.11 Å
B) P3, 270.2 Å³ per formula unit, energy above the lowest 0.0 kJ/mol
   Sn: 5 to 6 O at 2.04–2.91 Å
   P: 4 O at 1.52–1.56 Å
   O: 1 P at 1.52–1.56 Å, 1 to 3 Sn at 2.04–2.91 Å

## Sn5S4Cl2 polymorphs (±7 kJ/mol)

1) P-1, 281.8 Å³ per formula unit, relative energy 55.2 kJ/mol; a = 7.194 Å, b = 8.975 Å, c = 10.645 Å, α = 99.4 °, β = 108.8 °, γ = 113.3 °
   Sn: 3 to 4 S at 2.53–3.32 Å, 0 to 3 Cl at 2.52–3.37 Å
   S: 4 Sn at 2.53–3.32 Å
   Cl: 3 to 4 Sn at 2.52–3.37 Å

2) P1, 288.3 Å³ per formula unit, relative energy 0.0 kJ/mol; a = 5.884 Å, b = 5.951 Å, c = 17.109 Å, α = 83.6 °, β = 84.2 °, γ = 76.3 °
   Sn: 2 to 4 S at 2.50–3.30 Å, 1 to 2 Cl at 2.51–3.24 Å
   S: 4 to 5 Sn at 2.50–3.30 Å
   Cl: 3 Sn at 2.51–3.24 Å